Relaxed crystal structures (calculated, ±0.03 eV per atom)

### K6V6P6O31
Space group P1 (No. 1), 98 atoms in the conventional cell
Cell: a = 6.931 Å, b = 13.326 Å, c = 14.172 Å, α = 89.56 °, β = 89.95 °, γ = 89.80 °
K: neighbours 9 to 11 O at 2.66–3.55 Å
V: neighbours 5 to 6 O at 1.60–2.71 Å
P: neighbours 4 O at 1.49–1.63 Å
O: neighbours 0 to 2 P at 1.49–1.63 Å, 0 to 2 V at 1.60–2.71 Å, 1 to 3 K at 2.66–3.55 Å
Volume 654.4 Å³ per formula unit, formation energy -126.55 eV per formula unit

### K2V3P4O17
Space group Pc (No. 7), 52 atoms in the conventional cell
Cell: a = 9.183 Å, b = 4.971 Å, c = 18.102 Å, β = 116.04 °
K ×2 at 0.3313 0.2779 0.3284; neighbours 10 O at 2.74–3.52 Å
K ×2 at 0.6686 0.7103 0.1711; neighbours 8 O at 2.80–3.30 Å
V ×2 at 0.1442 0.1990 0.6563; neighbours 5 O at 1.59–2.02 Å
V ×2 at 0.8553 0.7838 0.8439; neighbours 5 O at 1.59–2.03 Å
V ×2 at 0.5013 0.8106 0.4999; neighbours 5 O at 1.60–1.99 Å
P ×2 at 0.3050 0.6910 0.6064; neighbours 4 O at 1.50–1.59 Å
P ×2 at 0.6954 0.2730 0.8945; neighbours 4 O at 1.51–1.59 Å
P ×2 at 0.8808 0.7190 0.5727; neighbours 4 O at 1.49–1.60 Å
P ×2 at 0.1189 0.3060 0.9282; neighbours 4 O at 1.49–1.60 Å
O ×2 at 0.1923 0.2115 0.7520; neighbours 1 V at 1.59 Å, 2 K at 2.81–2.90 Å
O ×2 at 0.8097 0.7940 0.7483; neighbours 1 V at 1.59 Å, 2 K at 2.85–2.89 Å
O ×2 at 0.1559 0.2372 0.0211; neighbours 2 P at 1.59 Å
O ×2 at 0.8462 0.6588 0.4796; neighbours 2 P at 1.59 Å
O ×2 at 0.2817 0.2970 0.9253; neighbours 1 P at 1.52 Å, 1 V at 1.95 Å, 2 K at 2.91–3.49 Å
O ×2 at 0.7183 0.6888 0.5751; neighbours 1 P at 1.52 Å, 1 V at 1.95 Å, 1 K at 2.80 Å
O ×2 at 0.2868 0.8787 0.6671; neighbours 1 P at 1.50 Å, 1 V at 2.02 Å, 1 K at 2.87 Å
O ×2 at 0.7100 0.4648 0.8337; neighbours 1 P at 1.51 Å, 1 V at 2.03 Å, 1 K at 2.93 Å
O ×2 at 0.2968 0.3964 0.6273; neighbours 1 P at 1.52 Å, 1 V at 1.96 Å, 1 K at 3.19 Å
O ×2 at 0.7045 0.9799 0.8728; neighbours 1 P at 1.52 Å, 1 V at 1.94 Å, 1 K at 3.41 Å
O ×2 at 0.0531 0.5899 0.9098; neighbours 1 P at 1.51 Å, 1 V at 1.94 Å, 1 K at 3.52 Å
O ×2 at 0.9435 0.0045 0.5922; neighbours 1 P at 1.51 Å, 1 V at 1.95 Å
O ×2 at 0.4585 0.2659 0.0958; neighbours 1 P at 1.52 Å, 1 V at 1.98 Å, 2 K at 2.86–3.30 Å
O ×2 at 0.5437 0.6861 0.4069; neighbours 1 P at 1.52 Å, 1 V at 1.99 Å, 2 K at 2.74–3.47 Å
O ×2 at 0.0021 0.5166 0.6246; neighbours 1 P at 1.49 Å, 1 V at 1.97 Å
O ×2 at 0.9996 0.1015 0.8759; neighbours 1 P at 1.49 Å, 1 V at 1.98 Å
O ×2 at 0.5073 0.8682 0.9974; neighbours 1 V at 1.60 Å, 2 K at 2.86–2.93 Å
Volume 371.2 Å³ per formula unit, formation energy -66.69 eV per formula unit

### KVPO6
Space group Pbca (No. 61), 72 atoms in the conventional cell
Cell: a = 6.815 Å, b = 8.726 Å, c = 16.619 Å
K ×8 at 0.2240 0.7406 0.4062; neighbours 11 O at 2.70–3.37 Å
V ×8 at 0.4999 0.4689 0.2409; neighbours 5 O at 1.60–1.98 Å
P ×8 at 0.2085 0.5538 0.0955; neighbours 4 O at 1.53 Å
O ×8 at 0.4030 0.5563 0.1420; neighbours 1 P at 1.53 Å, 1 V at 1.93 Å, 1 K at 2.83 Å
O ×8 at 0.0524 0.4677 0.1442; neighbours 1 P at 1.53 Å, 1 V at 1.94 Å, 2 K at 2.86–3.37 Å
O ×8 at 0.2343 0.5212 0.2800; neighbours 2 V at 1.70–1.98 Å, 2 K at 2.84–3.24 Å
O ×8 at 0.1400 0.7137 0.0697; neighbours 1 P at 1.53 Å, 2 K at 2.81–2.87 Å
O ×8 at 0.2680 0.9958 0.0093; neighbours 1 P at 1.53 Å, 2 K at 2.70–2.87 Å
O ×8 at 0.0110 0.7881 0.2262; neighbours 1 V at 1.60 Å, 2 K at 2.97–3.35 Å
Volume 123.5 Å³ per formula unit, formation energy -19.86 eV per formula unit

### KV2PO11
Space group P2_12_12_1 (No. 19), 60 atoms in the conventional cell
Cell: a = 6.807 Å, b = 9.920 Å, c = 12.371 Å
K ×4 at 0.7187 0.2677 0.2346; neighbours 11 O at 2.75–3.32 Å
V ×4 at 0.7918 0.9471 0.4098; neighbours 6 O at 1.59–2.20 Å
V ×4 at 0.9336 0.2943 0.5138; neighbours 6 O at 1.65–2.18 Å
P ×4 at 0.7299 0.0682 0.6442; neighbours 4 O at 1.51–1.54 Å
O ×4 at 0.0306 0.3634 0.3760; neighbours 1 P at 1.54 Å, 1 V at 1.95 Å, 1 K at 2.91 Å
O ×4 at 0.5325 0.0791 0.4163; neighbours 2 V at 1.67–2.20 Å, 1 K at 3.19 Å
O ×4 at 0.9987 0.8723 0.4033; neighbours 1 V at 1.59 Å, 1 K at 2.77 Å
O ×4 at 0.6981 0.3278 0.4982; neighbours 2 V at 1.65–2.18 Å, 1 K at 3.32 Å
O ×4 at 0.8960 0.1732 0.6345; neighbours 1 P at 1.54 Å, 1 V at 1.93 Å, 1 K at 2.79 Å
O ×4 at 0.7661 0.9935 0.2562; neighbours 1 P at 1.51 Å, 1 V at 1.96 Å, 1 K at 2.75 Å
O ×4 at 0.6639 0.5824 0.3205; neighbours 1 O at 1.21 Å, 2 K at 3.26–3.32 Å
O ×4 at 0.6219 0.8067 0.3937; neighbours 1 V at 1.82 Å, 1 K at 2.84 Å
O ×4 at 0.7551 0.6628 0.3738; neighbours 1 O at 1.21 Å
O ×4 at 0.7615 0.9505 0.5650; neighbours 1 P at 1.54 Å, 1 V at 1.93 Å, 1 K at 3.02 Å
O ×4 at 0.8779 0.1286 0.4177; neighbours 2 V at 1.90–2.06 Å, 1 K at 2.87 Å
Volume 208.8 Å³ per formula unit, formation energy -26.86 eV per formula unit